Relaxed crystal structure (calculated, machine-learned potential, ±0.03 eV/atom)

Na6Ca7HfS12O48
Space group P1 (No. 1), 222 atoms in the conventional cell
Cell: a = 8.987 Å, b = 15.456 Å, c = 22.580 Å, α = 89.91 °, β = 89.94 °, γ = 89.85 °
Na: neighbours 5 to 9 O at 2.24–3.04 Å
Ca: neighbours 6 to 9 O at 2.22–3.12 Å
Hf: neighbours 6 O at 2.01–2.10 Å
S: neighbours 4 O at 1.44–1.53 Å
O: neighbours 1 S at 1.44–1.53 Å, 0 to 2 Ca at 2.22–3.12 Å, 0 to 3 Na at 2.24–3.04 Å, 0 to 1 Hf at 2.01–2.10 Å
Volume 1045.5 Å³ per formula unit, formation energy -2.309 eV/atom